PrNd polymorphs (computed, ±0.3 kcal/mol)

1) P-6m2, 67.2 Å³ per formula unit, energy above the lowest 0.8 kcal/mol
   Pr: 6 Nd at 3.61 Å, 6 Pr at 3.64 Å
   Nd: 6 Pr at 3.61 Å, 6 Nd at 3.64 Å
2) P6_3/mmc, 66.2 Å³ per formula unit, energy above the lowest 0.0 kcal/mol
   Pr: 6 Nd at 3.59 Å, 6 Pr at 3.61 Å
   Nd: 6 Pr at 3.59 Å, 6 Nd at 3.61 Å


PrNiAs polymorphs (±0.5 kcal/mol)

A) P6_3/mmc, 58.1 Å³ per formula unit, energy above the lowest 0.0 kcal/mol
   Pr: 6 Ni at 3.07 Å, 6 As at 3.11 Å, 8 Pr at 3.96–4.12 Å
   Pr: 6 As at 3.07 Å, 6 Ni at 3.12 Å, 8 Pr at 3.96–4.12 Å
   Ni: 3 As at 2.38 Å, 6 Pr at 3.07–3.12 Å
   As: 3 Ni at 2.38 Å, 6 Pr at 3.07–3.11 Å
B) P-6m2, 58.3 Å³ per formula unit, energy above the lowest 0.6 kcal/mol
   Pr: 6 As at 3.10 Å, 6 Ni at 3.10 Å, 8 Pr at 3.99–4.11 Å
   Ni: 3 As at 2.37 Å, 6 Pr at 3.10 Å
   As: 3 Ni at 2.37 Å, 6 Pr at 3.10 Å